# Median bond lengths in relaxed crystals (calculated)

{"bond": "Nd(III)–Br", "neighbours": "6", "average length, median (Å)": "2.83", "average length, middle 80% (Å)": "2.82–2.83", "crystals": "12", "example": "K3NdBr6"}

* * *

bond        neighbours  average length, median (Å)  average length, middle 80% (Å)  crystals  example
Nd(III)–Cl  6           2.68                        2.67–2.69                       17        Cs2LiNdCl6

* * *

bond        neighbours  average length, median (Å)  average length, middle 80% (Å)  crystals  example
Pr(III)–Cl  6           2.70                        2.69–2.72                       17        Rb2AgPrCl6

* * *

{"bond": "Pr–Cl", "neighbours": "6", "average length, median (Å)": "2.70", "average length, middle 80% (Å)": "2.69–2.91", "crystals": "27", "example": "Pr3RuCl3"}
{"bond": "Pr–Cl", "neighbours": "7", "average length, median (Å)": "2.80", "average length, middle 80% (Å)": "2.79–2.98", "crystals": "5", "example": "Pr6IrCl11"}
{"bond": "Pr–Cl", "neighbours": "9", "average length, median (Å)": "2.92", "average length, middle 80% (Å)": "2.90–2.96", "crystals": "5", "example": "PrCl3"}

* * *

bond        neighbours  average length, median (Å)  average length, middle 80% (Å)  crystals  example
Sb(III)–Br  6           2.76                        2.75–2.78                       18        Rb3Sb2Br9

* * *

{"bond": "Sb(V)–S", "neighbours": "4", "average length, median (Å)": "2.33", "average length, middle 80% (Å)": "2.33–2.34", "crystals": "12", "example": "Li3SbS4"}